# Crystal structures (calculated, ±0.7 kcal/mol per atom)

### MgCu2Mn4P6O24
Space group C2 (No. 5), 74 atoms in the conventional cell
Cell: a = 14.135 Å, b = 8.439 Å, c = 9.605 Å, β = 128.68 °
Mg ×2 at 0.5000 0.7192 0.5000; neighbours 6 O at 1.97–2.07 Å
Mn ×4 at 0.3814 0.7663 0.6311; neighbours 5 O at 1.85–2.13 Å
Mn ×4 at 0.3881 0.2597 0.0738; neighbours 6 O at 1.84–2.67 Å
Cu ×4 at 0.7471 0.2431 0.7706; neighbours 5 O at 1.91–2.39 Å
P ×4 at 0.8431 0.9166 0.7257; neighbours 4 O at 1.50–1.58 Å
P ×2 at 0.5000 0.9671 0.0000; neighbours 4 O at 1.51–1.56 Å
P ×2 at 0.5000 0.0349 0.5000; neighbours 4 O at 1.51–1.57 Å
P ×4 at 0.8494 0.0808 0.2022; neighbours 4 O at 1.51–1.55 Å
O ×4 at 0.6609 0.6183 0.6539; neighbours 1 P at 1.51 Å, 1 Mg at 1.97 Å
O ×4 at 0.5547 0.9156 0.4422; neighbours 1 P at 1.57 Å, 1 Mn at 1.92 Å, 1 Mg at 2.05 Å
O ×4 at 0.8175 0.1007 0.6890; neighbours 1 P at 1.58 Å, 1 Mn at 1.93 Å, 1 Cu at 2.00 Å
O ×4 at 0.4773 0.6401 0.2773; neighbours 1 P at 1.55 Å, 1 Mn at 1.92 Å, 1 Mg at 2.07 Å
O ×4 at 0.4762 0.3841 0.8238; neighbours 1 P at 1.51 Å, 1 Mn at 1.84 Å
O ×4 at 0.7759 0.8366 0.5411; neighbours 1 P at 1.55 Å, 1 Mn at 1.85 Å
O ×4 at 0.6052 0.8609 0.1512; neighbours 1 P at 1.56 Å, 1 Cu at 1.99 Å, 1 Mn at 2.13 Å
O ×4 at 0.5972 0.1328 0.6583; neighbours 1 P at 1.51 Å, 1 Cu at 1.91 Å, 1 Mn at 2.67 Å
O ×4 at 0.1978 0.8717 0.1689; neighbours 1 P at 1.50 Å, 1 Mn at 2.06 Å
O ×4 at 0.5436 0.0654 0.9180; neighbours 1 P at 1.51 Å, 1 Mn at 1.88 Å
O ×4 at 0.3343 0.3998 0.1729; neighbours 1 P at 1.54 Å, 1 Mn at 1.95 Å, 1 Cu at 2.04 Å
O ×4 at 0.7612 0.1613 0.0214; neighbours 1 P at 1.52 Å, 1 Mn at 1.89 Å, 1 Cu at 2.39 Å
Volume 447.2 Å³ per formula unit, formation energy -1874 kcal/mol

### Sr4MgCu2Mn2S2O6
Space group P-4m2 (No. 115), 17 atoms in the conventional cell
Cell: a = 4.013 Å, c = 15.902 Å
Sr ×2 at 0.5000 0.0000 0.6737; neighbours 4 O at 2.56–2.67 Å, 4 S at 3.16 Å
Sr ×2 at 0.5000 0.0000 0.8744; neighbours 9 O at 2.46–3.09 Å
Mg ×1 at 0.0000 0.0000 0.0000; neighbours 4 O at 2.15 Å
Mn ×2 at 0.0000 0.5000 0.7885; neighbours 5 O at 2.01–2.59 Å
Cu ×1 at 0.5000 0.5000 0.5000; neighbours 4 S at 2.43 Å
Cu ×1 at 0.0000 0.0000 0.5000; neighbours 4 S at 2.43 Å
S ×2 at 0.0000 0.5000 0.5864; neighbours 4 Cu at 2.43 Å, 4 Sr at 3.16 Å
O ×2 at 0.5000 0.5000 0.7733; neighbours 2 Mn at 2.02 Å, 4 Sr at 2.56 Å
O ×2 at 0.0000 0.0000 0.7849; neighbours 2 Mn at 2.01 Å, 4 Sr at 2.46–2.67 Å
O ×2 at 0.0000 0.5000 0.9513; neighbours 2 Mg at 2.15 Å, 1 Mn at 2.59 Å, 5 Sr at 2.77–3.09 Å
Volume 256.1 Å³ per formula unit, formation energy -803 kcal/mol

### Sr4MgCu2Mn2S2O6
Space group P4mm (No. 99), 17 atoms in the conventional cell
Cell: a = 3.847 Å, c = 18.862 Å
Sr ×1 at 0.0000 0.0000 0.2588; neighbours 4 O at 2.40 Å
Sr ×1 at 0.5000 0.5000 0.7833; neighbours 4 O at 2.48 Å, 4 S at 3.14 Å
Sr ×1 at 0.0000 0.0000 0.4502; neighbours 9 O at 2.39–2.90 Å
Sr ×1 at 0.5000 0.5000 0.5913; neighbours 9 O at 2.46–2.81 Å
Mg ×1 at 0.0000 0.0000 0.0673; neighbours 4 S at 2.85 Å
Mn ×1 at 0.5000 0.5000 0.3552; neighbours 5 O at 1.96–1.99 Å
Mn ×1 at 0.0000 0.0000 0.6839; neighbours 5 O at 1.95–2.02 Å
Cu ×2 at 0.0000 0.5000 0.9417; neighbours 4 S at 2.39–2.46 Å
S ×1 at 0.5000 0.5000 0.0229; neighbours 4 Cu at 2.46 Å, 4 Mg at 2.85 Å
S ×1 at 0.0000 0.0000 0.8663; neighbours 4 Cu at 2.39 Å, 4 Sr at 3.14 Å
O ×2 at 0.0000 0.5000 0.3351; neighbours 2 Mn at 1.96 Å, 4 Sr at 2.40–2.90 Å
O ×2 at 0.5000 0.0000 0.7001; neighbours 2 Mn at 1.95 Å, 4 Sr at 2.48–2.81 Å
O ×1 at 0.5000 0.5000 0.4608; neighbours 1 Mn at 1.99 Å, 5 Sr at 2.46–2.73 Å
O ×1 at 0.0000 0.0000 0.5770; neighbours 1 Mn at 2.02 Å, 5 Sr at 2.39–2.73 Å
Volume 279.1 Å³ per formula unit, formation energy -797 kcal/mol

### MgCuMnV4O12
Space group P1 (No. 1), 19 atoms in the conventional cell
Cell: a = 5.786 Å, b = 6.521 Å, c = 6.803 Å, α = 80.27 °, β = 75.38 °, γ = 75.90 °
Mg ×1 at 0.3238 0.3118 0.7003; neighbours 6 O at 2.05–2.30 Å
Mn ×1 at 0.2717 0.9296 0.0754; neighbours 6 O at 2.01–2.28 Å
V ×1 at 0.7450 0.5890 0.8157; neighbours 4 O at 1.67–1.80 Å
V ×1 at 0.2530 0.8054 0.6199; neighbours 4 O at 1.65–1.97 Å
V ×1 at 0.7339 0.2062 0.3626; neighbours 5 O at 1.65–2.63 Å
V ×1 at 0.2220 0.4045 0.1930; neighbours 4 O at 1.63–1.79 Å
Cu ×1 at 0.8140 0.0632 0.8843; neighbours 5 O at 2.08–2.35 Å
O ×1 at 0.6488 0.8024 0.9474; neighbours 1 V at 1.69 Å, 1 Cu at 2.08 Å, 1 Mn at 2.15 Å
O ×1 at 0.7525 0.3671 0.9787; neighbours 2 V at 1.67–2.63 Å, 1 Cu at 2.11 Å
O ×1 at 0.1887 0.0201 0.7709; neighbours 1 V at 1.79 Å, 1 Cu at 2.08 Å, 1 Mg at 2.17 Å, 1 Mn at 2.20 Å
O ×1 at 0.5216 0.5834 0.6773; neighbours 2 V at 1.79–1.92 Å, 1 Mg at 2.30 Å
O ×1 at 0.6844 0.1149 0.6121; neighbours 1 V at 1.68 Å, 1 Cu at 2.11 Å, 1 Mg at 2.16 Å
O ×1 at 0.0575 0.5851 0.6826; neighbours 2 V at 1.80–1.97 Å, 1 Mg at 2.06 Å
O ×1 at 0.9337 0.3822 0.3397; neighbours 2 V at 1.74–1.78 Å
O ×1 at 0.3099 0.8865 0.3733; neighbours 1 V at 1.65 Å, 1 Mn at 2.06 Å
O ×1 at 0.4145 0.3436 0.3732; neighbours 2 V at 1.79–1.84 Å, 1 Mg at 2.14 Å
O ×1 at 0.8658 0.0090 0.2230; neighbours 1 V at 1.65 Å, 1 Mn at 2.28 Å, 1 Cu at 2.35 Å
O ×1 at 0.1950 0.6446 0.0743; neighbours 1 V at 1.63 Å, 1 Mn at 2.01 Å
O ×1 at 0.3143 0.2412 0.0064; neighbours 1 V at 1.69 Å, 1 Mg at 2.05 Å, 1 Mn at 2.07 Å
Volume 239.3 Å³ per formula unit, formation energy -989 kcal/mol